Relaxed crystal structures (calculated, ±5 kJ/mol per atom)

### MgZr2H10S6O28
Space group P1 (No. 1), 47 atoms in the conventional cell
Cell: a = 5.014 Å, b = 9.042 Å, c = 12.329 Å, α = 94.80 °, β = 91.28 °, γ = 94.32 °
Mg ×1 at 0.2331 0.1258 0.4336; neighbours 5 O at 1.94–2.12 Å
Zr ×1 at 0.7956 0.8637 0.8132; neighbours 7 O at 2.02–2.18 Å
Zr ×1 at 0.2304 0.1106 0.1611; neighbours 7 O at 2.05–2.23 Å
H ×1 at 0.4466 0.6509 0.5310; neighbours 1 O at 1.01 Å
H ×1 at 0.5417 0.3633 0.4811; neighbours 1 O at 0.97 Å
H ×1 at 0.3222 0.8117 0.5160; neighbours 1 O at 0.99 Å
H ×1 at 0.5237 0.2751 0.5869; neighbours 1 O at 0.97 Å
H ×1 at 0.4655 0.7286 0.4147; neighbours 1 O at 1.00 Å
H ×1 at 0.4007 0.3689 0.8704; neighbours 1 O at 0.98 Å
H ×1 at 0.1320 0.4196 0.8040; neighbours 1 O at 1.00 Å
H ×1 at 0.8685 0.6116 0.1688; neighbours 1 O at 0.96 Å
H ×1 at 0.2300 0.4982 0.9246; neighbours 1 O at 1.01 Å
H ×1 at 0.6904 0.5395 0.0762; neighbours 1 O at 0.96 Å
S ×1 at 0.7797 0.5835 0.6929; neighbours 4 O at 1.44–1.51 Å
S ×1 at 0.3010 0.3995 0.2761; neighbours 4 O at 1.42–1.57 Å
S ×1 at 0.3082 0.0276 0.6761; neighbours 4 O at 1.43–1.50 Å
S ×1 at 0.7179 0.9613 0.3147; neighbours 4 O at 1.43–1.54 Å
S ×1 at 0.3047 0.7932 0.9945; neighbours 4 O at 1.43–1.50 Å
S ×1 at 0.7272 0.1878 0.9804; neighbours 4 O at 1.43–1.49 Å
O ×1 at 0.9440 0.7260 0.6773; neighbours 1 S at 1.50 Å, 1 Zr at 2.18 Å
O ×1 at 0.1416 0.2539 0.3083; neighbours 1 S at 1.57 Å, 1 Mg at 2.07 Å, 1 Zr at 2.21 Å
O ×1 at 0.5814 0.5494 0.6053; neighbours 1 S at 1.45 Å
O ×1 at 0.5001 0.4513 0.3585; neighbours 1 S at 1.43 Å
O ×1 at 0.9412 0.4605 0.7053; neighbours 1 S at 1.44 Å
O ×1 at 0.1188 0.5034 0.2483; neighbours 1 S at 1.42 Å
O ×1 at 0.6469 0.6314 0.7977; neighbours 1 S at 1.51 Å, 1 Zr at 2.17 Å
O ×1 at 0.4278 0.3245 0.1769; neighbours 1 S at 1.52 Å, 1 Zr at 2.10 Å
O ×1 at 0.2911 0.9925 0.5561; neighbours 1 S at 1.49 Å, 1 Mg at 2.04 Å
O ×1 at 0.8614 0.0320 0.4121; neighbours 1 S at 1.46 Å, 1 Mg at 1.99 Å
O ×1 at 0.0381 0.0072 0.7187; neighbours 1 S at 1.47 Å, 1 Zr at 2.14 Å
O ×1 at 0.8730 0.9932 0.2177; neighbours 1 S at 1.48 Å, 1 Zr at 2.17 Å
O ×1 at 0.4263 0.1748 0.7067; neighbours 1 S at 1.43 Å
O ×1 at 0.6496 0.8063 0.3212; neighbours 1 S at 1.43 Å
O ×1 at 0.4690 0.9109 0.7184; neighbours 1 S at 1.50 Å, 1 Zr at 2.08 Å
O ×1 at 0.4584 0.0400 0.3031; neighbours 1 S at 1.54 Å, 1 Mg at 2.12 Å, 1 Zr at 2.23 Å
O ×1 at 0.1178 0.8425 0.9099; neighbours 1 S at 1.50 Å, 1 Zr at 2.02 Å
O ×1 at 0.9562 0.1915 0.0603; neighbours 1 S at 1.49 Å, 1 Zr at 2.05 Å
O ×1 at 0.7891 0.0888 0.8859; neighbours 1 S at 1.46 Å, 1 Zr at 2.16 Å
O ×1 at 0.2586 0.8816 0.0974; neighbours 1 S at 1.47 Å, 1 Zr at 2.17 Å
O ×1 at 0.2526 0.6376 0.0039; neighbours 1 S at 1.43 Å
O ×1 at 0.6853 0.3341 0.9511; neighbours 1 S at 1.43 Å
O ×1 at 0.5737 0.8343 0.9564; neighbours 1 S at 1.47 Å, 1 Zr at 2.13 Å
O ×1 at 0.4915 0.1178 0.0317; neighbours 1 S at 1.48 Å, 1 Zr at 2.09 Å
O ×1 at 0.2195 0.4030 0.8751; neighbours 3 H at 0.98–1.01 Å
O ×1 at 0.7274 0.6324 0.1195; neighbours 2 H at 0.96 Å
O ×1 at 0.3539 0.7131 0.4793; neighbours 3 H at 0.99–1.01 Å
O ×1 at 0.4991 0.2673 0.5086; neighbours 2 H at 0.97 Å, 1 Mg at 1.94 Å
Volume 555.2 Å³ per formula unit, formation energy -7869 kJ/mol

### CaCu2Sb2O8
Space group P2_1/c (No. 14), 52 atoms in the conventional cell
Cell: a = 6.715 Å, b = 9.040 Å, c = 11.904 Å, β = 91.21 °
Ca ×4 at 0.3784 0.1569 0.5428; neighbours 6 O at 2.25–2.38 Å
Cu ×4 at 0.7408 0.1834 0.3485; neighbours 5 O at 1.91–2.44 Å
Cu ×4 at 0.1207 0.0510 0.1064; neighbours 5 O at 1.93–2.25 Å
Sb ×4 at 0.3988 0.4564 0.3566; neighbours 4 O at 1.87–1.89 Å
Sb ×4 at 0.9047 0.0822 0.6439; neighbours 4 O at 1.85–1.90 Å
O ×4 at 0.4726 0.2420 0.8737; neighbours 1 Sb at 1.87 Å, 1 Cu at 1.95 Å, 1 Ca at 2.31 Å
O ×4 at 0.8448 0.0012 0.0768; neighbours 1 Sb at 1.88 Å, 2 Cu at 1.93–2.25 Å
O ×4 at 0.3007 0.5790 0.9645; neighbours 1 Sb at 1.87 Å, 2 Ca at 2.27–2.38 Å, 1 Cu at 2.44 Å
O ×4 at 0.4097 0.0927 0.0893; neighbours 1 Sb at 1.89 Å, 1 Cu at 1.99 Å, 1 Ca at 2.34 Å
O ×4 at 0.9912 0.8864 0.6451; neighbours 1 Sb at 1.86 Å, 1 Cu at 1.91 Å
O ×4 at 0.1900 0.8834 0.2094; neighbours 1 Sb at 1.90 Å, 2 Cu at 1.99 Å
O ×4 at 0.6379 0.5110 0.7975; neighbours 1 Sb at 1.87 Å, 1 Cu at 1.98 Å, 1 Ca at 2.32 Å
O ×4 at 0.0787 0.2687 0.1032; neighbours 1 Sb at 1.85 Å, 1 Cu at 1.99 Å, 1 Ca at 2.25 Å
Volume 180.6 Å³ per formula unit, formation energy -1916 kJ/mol

### NaNi2H3S2O10
Space group Cm (No. 8), 36 atoms in the conventional cell
Cell: a = 8.549 Å, b = 6.142 Å, c = 7.273 Å, β = 114.77 °
Na ×2 at 0.9980 0.5000 0.4978; neighbours 8 O at 2.38–2.81 Å
Ni ×4 at 0.2470 0.7482 0.0005; neighbours 6 O at 1.95–2.12 Å
H ×2 at 0.8032 0.5000 0.7621; neighbours 1 O at 0.98 Å
H ×2 at 0.1875 0.5000 0.2300; neighbours 1 O at 0.97 Å
H ×2 at 0.9826 0.5000 0.9861; neighbours 1 O at 1.09 Å
S ×2 at 0.4068 0.5000 0.7075; neighbours 4 O at 1.44–1.51 Å
S ×2 at 0.5893 0.5000 0.2914; neighbours 4 O at 1.45–1.51 Å
O ×2 at 0.8420 0.5000 0.9089; neighbours 2 H at 0.98–1.09 Å, 2 Ni at 1.99 Å
O ×2 at 0.1503 0.5000 0.0843; neighbours 1 H at 0.97 Å, 2 Ni at 1.95 Å
O ×4 at 0.0149 0.1975 0.7512; neighbours 1 S at 1.48 Å, 1 Ni at 2.08 Å, 1 Na at 2.58 Å
O ×4 at 0.9816 0.8024 0.2476; neighbours 1 S at 1.48 Å, 1 Ni at 2.08 Å, 1 Na at 2.56 Å
O ×2 at 0.2780 0.5000 0.5010; neighbours 1 S at 1.44 Å, 1 Na at 2.38 Å
O ×2 at 0.7181 0.5000 0.4984; neighbours 1 S at 1.45 Å, 1 Na at 2.39 Å
O ×2 at 0.3131 0.5000 0.8439; neighbours 1 S at 1.51 Å, 2 Ni at 2.12 Å, 1 Na at 2.81 Å
O ×2 at 0.6841 0.5000 0.1561; neighbours 1 S at 1.51 Å, 2 Ni at 2.11 Å, 1 Na at 2.79 Å
Volume 173.4 Å³ per formula unit, formation energy -2713 kJ/mol

### KBaCeBiO6
Space group P4_2/nnm (No. 134), 40 atoms in the conventional cell, origin choice 2
Cell: a = 8.560 Å, c = 8.560 Å
K ×4 at 0.7500 0.7500 0.2500; neighbours 12 O at 3.03–3.10 Å
Ba ×2 at 0.7500 0.2500 0.7500; neighbours 12 O at 2.99 Å
Ba ×2 at 0.2500 0.7500 0.7500; neighbours 12 O at 2.96–3.05 Å
Ce ×4 at 0.0000 0.5000 0.5000; neighbours 6 O at 2.20 Å
Bi ×4 at 0.5000 0.0000 0.0000; neighbours 6 O at 2.08 Å
O ×8 at 0.9977 0.4977 0.7570; neighbours 1 Bi at 2.08 Å, 1 Ce at 2.20 Å, 2 Ba at 3.00–3.05 Å, 2 K at 3.03 Å
O ×16 at 0.0087 0.7569 0.5029; neighbours 1 Bi at 2.08 Å, 1 Ce at 2.20 Å, 2 Ba at 2.96–2.99 Å, 2 K at 3.06–3.10 Å
Volume 156.8 Å³ per formula unit, formation energy -2371 kJ/mol
Same arrangement of atoms: KSrTbSbO6, KSrNdMnO6